## Relaxed crystal structures (calculated, ±5 kJ/mol per atom)

### Na6Al3TaSi2P4O24
Space group P1 (No. 1), 40 atoms in the conventional cell
Cell: a = 8.593 Å, b = 8.608 Å, c = 8.642 Å, α = 60.29 °, β = 60.50 °, γ = 60.15 °
Na ×1 at 0.9989 0.5025 0.9997
Na ×1 at 0.5024 0.9875 0.5141
Na ×1 at 0.6004 0.3830 0.2720
Na ×1 at 0.3880 0.6226 0.7446
Na ×1 at 0.1174 0.2565 0.7361
Na ×1 at 0.8857 0.7388 0.2638
Ta ×1 at 0.6488 0.1457 0.0612
Al ×1 at 0.8532 0.3565 0.4396
Al ×1 at 0.1482 0.6451 0.5596
Al ×1 at 0.3509 0.8531 0.9411
Si ×1 at 0.2400 0.4674 0.2540
Si ×1 at 0.7521 0.5574 0.7372
P ×1 at 0.9770 0.0417 0.2431
P ×1 at 0.0389 0.9550 0.7489
P ×1 at 0.5291 0.7479 0.2590
P ×1 at 0.4650 0.2471 0.7343
O ×1 at 0.7167 0.5790 0.2529
O ×1 at 0.4300 0.2763 0.2233
O ×1 at 0.2834 0.4194 0.7482
O ×1 at 0.5624 0.7298 0.7802
O ×1 at 0.0234 0.8597 0.4007
O ×1 at 0.1243 0.0320 0.0518
O ×1 at 0.9730 0.1402 0.6021
O ×1 at 0.8841 0.9601 0.9453
O ×1 at 0.0601 0.4340 0.2806
O ×1 at 0.5699 0.9116 0.2472
O ×1 at 0.9414 0.5651 0.7209
O ×1 at 0.4268 0.0821 0.7575
O ×1 at 0.2424 0.4803 0.4324
O ×1 at 0.4752 0.8006 0.0936
O ×1 at 0.7594 0.5223 0.5668
O ×1 at 0.5242 0.1978 0.9023
O ×1 at 0.2641 0.6519 0.0710
O ×1 at 0.3738 0.7048 0.4455
O ×1 at 0.7339 0.3546 0.9198
O ×1 at 0.6271 0.2903 0.5561
O ×1 at 0.9326 0.2239 0.2675
O ×1 at 0.7828 0.0572 0.2458
O ×1 at 0.0712 0.7754 0.7284
O ×1 at 0.2217 0.9439 0.7515
Volume 455.2 Å³ per formula unit, formation energy -11029 kJ/mol

---

### Na3Li3Mn2C2P2O14
Space group P1 (No. 1), 26 atoms in the conventional cell
Cell: a = 5.031 Å, b = 6.666 Å, c = 8.628 Å, α = 89.05 °, β = 85.92 °, γ = 89.34 °
Na ×1 at 0.7341 0.9892 0.7415
Na ×1 at 0.7351 0.5053 0.7488
Na ×1 at 0.2751 0.4937 0.2543
Li ×1 at 0.2003 0.7600 0.8969
Li ×1 at 0.2698 0.0239 0.2674
Li ×1 at 0.7825 0.2262 0.1014
Mn ×1 at 0.2275 0.2460 0.6438
Mn ×1 at 0.7896 0.7619 0.3485
P ×1 at 0.2828 0.7501 0.5906
P ×1 at 0.7357 0.2500 0.4031
C ×1 at 0.2993 0.2356 0.9569
C ×1 at 0.6738 0.7635 0.0498
O ×1 at 0.5790 0.7481 0.9169
O ×1 at 0.0507 0.2395 0.9336
O ×1 at 0.4710 0.2418 0.8385
O ×1 at 0.1854 0.9282 0.6924
O ×1 at 0.1963 0.5627 0.6872
O ×1 at 0.5892 0.7538 0.5678
O ×1 at 0.8404 0.2567 0.5650
O ×1 at 0.1715 0.7560 0.4304
O ×1 at 0.4305 0.2188 0.4235
O ×1 at 0.7945 0.4418 0.3059
O ×1 at 0.8644 0.0790 0.3047
O ×1 at 0.5123 0.7859 0.1720
O ×1 at 0.9251 0.7558 0.0654
O ×1 at 0.3841 0.2266 0.0938
Volume 288.6 Å³ per formula unit, formation energy -5798 kJ/mol

---

### Gd3NSe3
Space group Pnma (No. 62), 28 atoms in the conventional cell
Cell: a = 12.513 Å, b = 3.961 Å, c = 13.088 Å
Gd ×4 at 0.5663 0.2500 0.6311
Gd ×4 at 0.2077 0.2500 0.6407
Gd ×4 at 0.0427 0.2500 0.3495
Se ×4 at 0.3694 0.2500 0.0039
Se ×4 at 0.5969 0.2500 0.3965
Se ×4 at 0.2753 0.2500 0.3119
N ×4 at 0.5385 0.2500 0.7963
Volume 162.2 Å³ per formula unit, formation energy -1395 kJ/mol

---

### Mg2La
Space group C2/m (No. 12), 12 atoms in the conventional cell
Cell: a = 12.230 Å, b = 3.736 Å, c = 7.726 Å, β = 108.19 °
La ×4 at 0.3447 0.0000 0.4180
Mg ×4 at 0.1614 0.5000 0.0634
Mg ×4 at 0.0131 0.0000 0.2175
Volume 83.9 Å³ per formula unit, formation energy -12 kJ/mol

---

NaLa2Sc2PS5O24
Space group P1 (No. 1), 105 atoms in the conventional cell
Cell: a = 8.566 Å, b = 8.647 Å, c = 24.251 Å, α = 90.70 °, β = 90.40 °, γ = 119.53 °
Na: neighbours 5 to 7 O at 2.26–2.78 Å
La: neighbours 7 to 8 O at 2.31–3.15 Å
Sc: neighbours 6 O at 1.96–2.16 Å
P: neighbours 4 O at 1.51–1.56 Å
S: neighbours 4 O at 1.45–1.51 Å
O: neighbours 0 to 1 S at 1.45–1.51 Å, 0 to 1 Sc at 1.96–2.16 Å, 0 to 1 P at 1.51–1.56 Å, 0 to 2 La at 2.31–3.15 Å, 0 to 1 Na at 2.26–2.78 Å
Volume 520.9 Å³ per formula unit, formation energy -8436 kJ/mol

TlTb3F10
Space group P6_3mc (No. 186), 56 atoms in the conventional cell
Cell: a = 8.252 Å, c = 13.478 Å
Tb ×6; neighbours 8 F at 2.22–2.38 Å
Tb ×6; neighbours 8 F at 2.22–2.38 Å
Tl ×2; neighbours 4 F at 2.83–2.85 Å
Tl ×2; neighbours 3 F at 2.79 Å
F ×6; neighbours 3 Tb at 2.38 Å, 1 Tl at 2.79 Å
F ×2; neighbours 3 Tb at 2.37 Å, 1 Tl at 2.83 Å
F ×2; neighbours 3 Tb at 2.37 Å
F ×6; neighbours 2 Tb at 2.22 Å
F ×6; neighbours 2 Tb at 2.23 Å
F ×12; neighbours 2 Tb at 2.22 Å
F ×6; neighbours 3 Tb at 2.36 Å, 1 Tl at 2.85 Å
Volume 198.7 Å³ per formula unit, formation energy -5436 kJ/mol

FeTaN2
Space group P2_1/c (No. 14), 64 atoms in the conventional cell
Cell: a = 5.709 Å, b = 10.949 Å, c = 13.201 Å, β = 91.70 °
Ta ×4; neighbours 4 N at 2.00–2.04 Å, 2 Fe at 2.74–2.89 Å
Ta ×4; neighbours 4 N at 1.94–2.13 Å, 1 Fe at 2.85 Å
Ta ×4; neighbours 5 N at 1.96–2.40 Å, 1 Fe at 2.80 Å
Ta ×4; neighbours 5 N at 1.89–2.73 Å, 2 Fe at 2.76–2.85 Å
Fe ×4; neighbours 4 N at 2.00–2.08 Å, 1 Ta at 2.89 Å
Fe ×4; neighbours 4 N at 2.00–2.11 Å
Fe ×4; neighbours 3 N at 1.88–2.06 Å, 1 Fe at 2.45 Å, 3 Ta at 2.80–2.85 Å
Fe ×4; neighbours 3 N at 1.99–2.01 Å, 1 Fe at 2.45 Å, 2 Ta at 2.74–2.76 Å
N ×4; neighbours 2 Ta at 1.89–1.97 Å, 1 Fe at 2.07 Å
N ×4; neighbours 2 Ta at 1.96–2.00 Å, 2 Fe at 2.01–2.05 Å
N ×4; neighbours 2 Ta at 1.97–1.99 Å, 2 Fe at 2.00–2.11 Å
N ×4; neighbours 2 Ta at 1.98–2.01 Å, 2 Fe at 2.00–2.08 Å
N ×4; neighbours 2 Fe at 1.95–1.99 Å, 2 Ta at 1.98 Å
N ×4; neighbours 2 Fe at 1.88–2.01 Å, 2 Ta at 1.97–1.99 Å
N ×4; neighbours 3 Ta at 1.94–2.73 Å, 1 Fe at 2.00 Å
N ×4; neighbours 3 Ta at 2.02–2.40 Å, 2 Fe at 2.06–2.08 Å
Volume 51.5 Å³ per formula unit, formation energy -154 kJ/mol

Mg6AlSnO8
Space group P1 (No. 1), 16 atoms in the conventional cell
Cell: a = 4.043 Å, b = 6.475 Å, c = 7.226 Å, α = 91.48 °, β = 90.00 °, γ = 90.01 °
Mg ×1; neighbours 5 O at 2.01–2.07 Å
Mg ×1; neighbours 5 O at 1.99–2.06 Å
Mg ×1; neighbours 5 O at 1.98–2.14 Å
Mg ×1; neighbours 5 O at 1.99–2.13 Å
Mg ×1; neighbours 5 O at 1.98–2.03 Å
Mg ×1; neighbours 5 O at 1.96–2.10 Å
Al ×1; neighbours 5 O at 1.81–2.05 Å
Sn ×1; neighbours 5 O at 2.26–2.94 Å
O ×1; neighbours 1 Al at 1.88 Å, 4 Mg at 2.02–2.14 Å
O ×1; neighbours 1 Al at 1.90 Å, 4 Mg at 2.02–2.13 Å
O ×1; neighbours 4 Mg at 1.99–2.03 Å, 1 Sn at 2.48 Å
O ×1; neighbours 4 Mg at 2.01–2.10 Å, 1 Sn at 2.26 Å
O ×1; neighbours 1 Al at 1.81 Å, 2 Mg at 1.98 Å, 2 Sn at 2.49–2.54 Å
O ×1; neighbours 5 Mg at 2.01–2.05 Å
O ×1; neighbours 2 Mg at 1.96–1.98 Å, 2 Al at 2.02–2.05 Å, 1 Sn at 2.94 Å
O ×1; neighbours 5 Mg at 2.02–2.06 Å
Volume 189.1 Å³ per formula unit, formation energy -4146 kJ/mol